Crystal structures (computed, machine-learned potential, ±0.05 eV/atom)

### Co3Mn2Ti3O16
Space group P1 (No. 1), 24 atoms in the conventional cell
Cell: a = 5.680 Å, b = 5.702 Å, c = 8.674 Å, α = 88.42 °, β = 88.64 °, γ = 60.44 °
Ti ×1 at 0.6719 0.1709 0.7909; neighbours 6 O at 1.91–2.04 Å, 2 Ti at 2.86 Å
Ti ×1 at 0.1721 0.6723 0.7895; neighbours 6 O at 1.90–2.04 Å, 2 Ti at 2.86 Å
Ti ×1 at 0.8452 0.8444 0.2900; neighbours 6 O at 1.87–2.03 Å, 1 Co at 2.79 Å
Mn ×1 at 0.3297 0.3331 0.5158; neighbours 6 O at 1.87–1.97 Å
Mn ×1 at 0.6699 0.6658 0.0209; neighbours 6 O at 1.86–1.94 Å
Co ×1 at 0.1694 0.1695 0.7942; neighbours 6 O at 1.88–1.92 Å
Co ×1 at 0.8368 0.3374 0.2945; neighbours 6 O at 1.83–1.92 Å, 1 Ti at 2.79 Å
Co ×1 at 0.3447 0.8316 0.2905; neighbours 6 O at 1.82–1.93 Å
O ×1 at 0.6566 0.1710 0.3981; neighbours 1 Ti at 1.89 Å, 1 Mn at 1.90 Å, 1 Co at 1.90 Å
O ×1 at 0.4786 0.4775 0.6492; neighbours 1 Mn at 1.88 Å, 2 Ti at 1.95 Å
O ×1 at 0.3326 0.3322 0.9045; neighbours 1 Co at 1.89 Å, 2 Ti at 1.93 Å
O ×1 at 0.0060 0.0071 0.6783; neighbours 2 Ti at 1.91 Å, 1 Co at 1.92 Å
O ×1 at 0.0156 0.0090 0.1805; neighbours 1 Ti at 1.88 Å, 2 Co at 1.90–1.92 Å
O ×1 at 0.1674 0.6624 0.4010; neighbours 1 Ti at 1.87 Å, 1 Mn at 1.90 Å, 1 Co at 1.93 Å
O ×1 at 0.4669 0.0446 0.6579; neighbours 1 Mn at 1.87 Å, 1 Co at 1.88 Å, 1 Ti at 2.04 Å
O ×1 at 0.0424 0.4683 0.6584; neighbours 1 Mn at 1.87 Å, 1 Co at 1.88 Å, 1 Ti at 2.04 Å
O ×1 at 0.8290 0.8273 0.8981; neighbours 1 Mn at 1.88 Å, 2 Ti at 1.93 Å
O ×1 at 0.1605 0.1702 0.3950; neighbours 2 Co at 1.83–1.92 Å, 1 Mn at 1.97 Å
O ×1 at 0.9570 0.5198 0.1584; neighbours 1 Mn at 1.86 Å, 1 Co at 1.88 Å, 1 Ti at 2.01 Å
O ×1 at 0.5163 0.9572 0.1555; neighbours 1 Co at 1.85 Å, 1 Mn at 1.87 Å, 1 Ti at 2.03 Å
O ×1 at 0.6560 0.6630 0.4001; neighbours 2 Co at 1.82–1.87 Å, 1 Ti at 2.03 Å
O ×1 at 0.8340 0.3398 0.9001; neighbours 1 Co at 1.89 Å, 1 Ti at 1.91 Å, 1 Mn at 1.94 Å
O ×1 at 0.5260 0.5202 0.1680; neighbours 1 Mn at 1.88 Å, 2 Co at 1.89 Å
O ×1 at 0.3422 0.8320 0.8990; neighbours 1 Co at 1.89 Å, 1 Ti at 1.90 Å, 1 Mn at 1.94 Å
Volume 244.2 Å³ per formula unit, formation energy -1.929 eV/atom

### Co3Mn3Ti2O16
Space group Cm (No. 8), 48 atoms in the conventional cell
Cell: a = 9.702 Å, b = 5.611 Å, c = 8.859 Å, β = 90.71 °
Ti ×2 at 0.1665 0.5000 0.4935; neighbours 6 O at 1.87–2.04 Å
Ti ×2 at 0.8332 0.5000 0.9953; neighbours 6 O at 1.88–2.03 Å
Mn ×2 at 0.3326 0.5000 0.2149; neighbours 6 O at 1.87–1.92 Å
Mn ×4 at 0.9165 0.2524 0.7146; neighbours 6 O at 1.88–1.92 Å, 1 Mn at 2.78 Å
Co ×4 at 0.0845 0.2516 0.2116; neighbours 6 O at 1.85–1.89 Å
Co ×2 at 0.6678 0.5000 0.7105; neighbours 6 O at 1.86–1.90 Å
O ×4 at 0.0826 0.2453 0.6008; neighbours 1 Co at 1.87 Å, 1 Ti at 1.90 Å, 1 Mn at 1.91 Å
O ×2 at 0.0185 0.5000 0.3282; neighbours 2 Co at 1.85 Å, 1 Ti at 2.04 Å
O ×2 at 0.1669 0.5000 0.1021; neighbours 2 Co at 1.88 Å, 1 Mn at 1.88 Å
O ×2 at 0.5016 0.5000 0.3199; neighbours 1 Mn at 1.87 Å, 2 Co at 1.89 Å
O ×2 at 0.5008 0.5000 0.8205; neighbours 2 Mn at 1.88 Å, 1 Co at 1.90 Å
O ×4 at 0.2401 0.2756 0.3343; neighbours 1 Co at 1.85 Å, 1 Mn at 1.88 Å, 1 Ti at 2.03 Å
O ×2 at 0.6622 0.5000 0.1042; neighbours 2 Co at 1.87 Å, 1 Ti at 1.93 Å
O ×2 at 0.3342 0.5000 0.5986; neighbours 1 Ti at 1.87 Å, 2 Mn at 1.92 Å
O ×4 at 0.7575 0.2784 0.8327; neighbours 1 Co at 1.86 Å, 1 Mn at 1.88 Å, 1 Ti at 2.03 Å
O ×2 at 0.8340 0.5000 0.6018; neighbours 2 Mn at 1.88 Å, 1 Co at 1.89 Å
O ×4 at 0.9179 0.2478 0.1003; neighbours 1 Ti at 1.88 Å, 1 Co at 1.88 Å, 1 Mn at 1.92 Å
O ×2 at 0.9830 0.5000 0.8376; neighbours 2 Mn at 1.88 Å, 1 Ti at 2.03 Å
Volume 241.1 Å³ per formula unit, formation energy -1.791 eV/atom

### CoMnV4O12
Space group C2 (No. 5), 36 atoms in the conventional cell
Cell: a = 10.024 Å, b = 9.015 Å, c = 5.815 Å, β = 111.11 °
Mn ×2 at 0.5000 0.5856 0.0000; neighbours 6 O at 2.09–2.20 Å
V ×4 at 0.2999 0.0898 0.5121; neighbours 4 O at 1.65–1.77 Å
V ×4 at 0.2974 0.9111 0.0068; neighbours 4 O at 1.64–1.77 Å
Co ×2 at 0.5000 0.4138 0.5000; neighbours 6 O at 2.04–2.12 Å
O ×4 at 0.1195 0.0796 0.4007; neighbours 1 V at 1.69 Å, 1 Co at 2.12 Å, 1 Mn at 2.20 Å
O ×4 at 0.3558 0.2628 0.5331; neighbours 1 V at 1.65 Å, 1 Co at 2.04 Å
O ×4 at 0.1172 0.9217 0.8813; neighbours 1 V at 1.69 Å, 1 Co at 2.10 Å, 1 Mn at 2.15 Å
O ×4 at 0.3606 0.9934 0.3029; neighbours 2 V at 1.77 Å
O ×4 at 0.3660 0.0049 0.8061; neighbours 2 V at 1.77 Å
O ×4 at 0.3489 0.7371 0.0278; neighbours 1 V at 1.64 Å, 1 Mn at 2.09 Å
Volume 245.1 Å³ per formula unit, formation energy -2.228 eV/atom

### Co3Mn3V2O16
Space group Cm (No. 8), 48 atoms in the conventional cell
Cell: a = 9.706 Å, b = 5.617 Å, c = 8.694 Å, β = 91.08 °
Mn ×2 at 0.6726 0.5000 0.7821; neighbours 6 O at 1.85–1.98 Å
Mn ×4 at 0.0884 0.2544 0.2835; neighbours 6 O at 1.84–1.99 Å, 1 Mn at 2.76 Å
V ×2 at 0.8420 0.5000 0.4989; neighbours 6 O at 1.75–2.05 Å
V ×2 at 0.1733 0.5000 0.9953; neighbours 6 O at 1.74–2.10 Å
Co ×4 at 0.9166 0.2542 0.7879; neighbours 6 O at 1.85–1.95 Å
Co ×2 at 0.3330 0.5000 0.2901; neighbours 6 O at 1.86–1.94 Å
O ×4 at 0.9172 0.2573 0.4063; neighbours 1 V at 1.75 Å, 1 Co at 1.94 Å, 1 Mn at 1.99 Å
O ×2 at 0.9797 0.5000 0.6658; neighbours 2 Co at 1.85 Å, 1 V at 1.95 Å
O ×2 at 0.8376 0.5000 0.8973; neighbours 2 Co at 1.85 Å, 1 Mn at 1.87 Å
O ×2 at 0.4976 0.5000 0.6869; neighbours 2 Co at 1.86 Å, 1 Mn at 1.87 Å
O ×2 at 0.5012 0.5000 0.1821; neighbours 2 Mn at 1.87 Å, 1 Co at 1.90 Å
O ×4 at 0.7608 0.2782 0.6618; neighbours 1 Mn at 1.85 Å, 1 Co at 1.86 Å, 1 V at 2.05 Å
O ×2 at 0.3312 0.5000 0.9047; neighbours 1 V at 1.74 Å, 2 Co at 1.95 Å
O ×2 at 0.6733 0.5000 0.4064; neighbours 1 V at 1.81 Å, 2 Mn at 1.96 Å
O ×4 at 0.2423 0.2801 0.1640; neighbours 1 Mn at 1.84 Å, 1 Co at 1.86 Å, 1 V at 2.02 Å
O ×2 at 0.1686 0.5000 0.3999; neighbours 2 Mn at 1.87 Å, 1 Co at 1.88 Å
O ×4 at 0.0894 0.2575 0.9047; neighbours 1 V at 1.77 Å, 1 Co at 1.94 Å, 1 Mn at 1.98 Å
O ×2 at 0.0190 0.5000 0.1616; neighbours 2 Mn at 1.86 Å, 1 V at 2.10 Å
Volume 237.0 Å³ per formula unit, formation energy -1.682 eV/atom

### Pr2Mn12Co5
Space group P6_3/mmc (No. 194), 38 atoms in the conventional cell
Cell: a = 8.804 Å, c = 8.307 Å
Pr ×2 at 0.0000 0.0000 0.7500; neighbours 18 Mn at 3.19–3.54 Å, 2 Pr at 4.15 Å
Pr ×2 at 0.6667 0.3333 0.2500; neighbours 8 Co at 2.95–3.28 Å, 12 Mn at 3.03–3.26 Å
Mn ×12 at 0.3923 0.0631 0.7500; neighbours 6 Mn at 2.34–2.69 Å, 4 Co at 2.46–2.68 Å, 2 Pr at 3.21–3.26 Å
Mn ×12 at 0.8271 0.6542 0.0342; neighbours 3 Co at 2.51–2.71 Å, 7 Mn at 2.66–3.59 Å, 3 Pr at 3.03–3.54 Å
Co ×4 at 0.6667 0.3333 0.8944; neighbours 4 Co at 2.40–2.69 Å, 9 Mn at 2.68–2.71 Å, 1 Pr at 2.95 Å
Co ×6 at 0.5000 0.0000 0.0000; neighbours 8 Mn at 2.46–2.51 Å, 2 Co at 2.69 Å, 2 Pr at 3.28 Å
Volume 278.8 Å³ per formula unit, formation energy 0.000 eV/atom
Same arrangement of atoms: Dy2Fe12Al5, Dy2Mn12Ga5

### PrMn4Co8
Space group I4/mmm (No. 139), 26 atoms in the conventional cell
Cell: a = 8.455 Å, c = 4.670 Å
Pr ×2 at 0.5000 0.5000 0.5000; neighbours 12 Co at 3.05 Å, 8 Mn at 3.21 Å, 2 Pr at 4.67 Å
Mn ×8 at 0.2500 0.2500 0.7500; neighbours 2 Mn at 2.33 Å, 8 Co at 2.42–2.59 Å, 2 Pr at 3.21 Å
Co ×8 at 0.0000 0.3614 0.0000; neighbours 9 Co at 2.34–2.86 Å, 4 Mn at 2.59 Å, 1 Pr at 3.06 Å
Co ×8 at 0.0000 0.7684 0.5000; neighbours 4 Mn at 2.42 Å, 6 Co at 2.55–2.77 Å, 2 Pr at 3.05 Å
Volume 166.9 Å³ per formula unit, formation energy 0.048 eV/atom
Same arrangement of atoms: SmMn4Co8, NdMn4Co8

### MnCoPt2
Space group P4/mmm (No. 123), 4 atoms in the conventional cell
Cell: a = 2.758 Å, c = 7.315 Å
Mn ×1 at 0.0000 0.0000 0.5000; neighbours 8 Pt at 2.72 Å, 4 Mn at 2.76 Å
Co ×1 at 0.0000 0.0000 0.0000; neighbours 8 Pt at 2.63 Å, 4 Co at 2.76 Å
Pt ×2 at 0.5000 0.5000 0.2412; neighbours 4 Co at 2.63 Å, 4 Mn at 2.72 Å, 4 Pt at 2.76 Å
Volume 55.6 Å³ per formula unit, formation energy -0.350 eV/atom
Same arrangement of atoms: MnFePt2, CoNiPt2

### Mn2ReCo
Space group Fm-3m (No. 225), 16 atoms in the conventional cell
Cell: a = 5.863 Å
Mn ×8 at 0.2500 0.2500 0.7500; neighbours 4 Re at 2.54 Å, 4 Co at 2.54 Å, 6 Mn at 2.93 Å
Co ×4 at 0.5000 0.0000 0.0000; neighbours 8 Mn at 2.54 Å, 6 Re at 2.93 Å
Re ×4 at 0.0000 0.0000 0.0000; neighbours 8 Mn at 2.54 Å, 6 Co at 2.93 Å
Volume 50.4 Å³ per formula unit, formation energy 0.015 eV/atom
Same arrangement of atoms: ScNi2Ga, NaAgCd2, TiVTc2, LiCuAu2